# Crystal structures (computed, ±0.05 eV/atom)

Nb4VO12
Space group P1 (No. 1), 17 atoms in the conventional cell
Cell: a = 5.036 Å, b = 5.514 Å, c = 7.604 Å, α = 84.22 °, β = 89.47 °, γ = 89.36 °
Nb ×1 at 0.9683 0.9923 0.0151
Nb ×1 at 0.5110 0.5305 0.4881
Nb ×1 at 0.0061 0.9996 0.4966
Nb ×1 at 0.4794 0.5033 0.0240
V ×1 at 0.0191 0.3988 0.7198
O ×1 at 0.7356 0.2564 0.5806
O ×1 at 0.8792 0.0351 0.2711
O ×1 at 0.6773 0.8405 0.9545
O ×1 at 0.8330 0.7028 0.5956
O ×1 at 0.1859 0.7219 0.0671
O ×1 at 0.6244 0.5263 0.2594
O ×1 at 0.3263 0.5308 0.7593
O ×1 at 0.8124 0.3591 0.9277
O ×1 at 0.2032 0.3403 0.4811
O ×1 at 0.3026 0.2275 0.0710
O ×1 at 0.1029 0.0652 0.7681
O ×1 at 0.3334 0.8509 0.4615
Volume 210.0 Å³ per formula unit, formation energy -2.720 eV/atom

K2GaAuBr6
Space group Fm-3m (No. 225), 40 atoms in the conventional cell
Cell: a = 10.545 Å
K ×8 at 0.7500 0.2500 0.2500
Ga ×4 at 0.5000 0.0000 0.5000
Au ×4 at 0.5000 0.0000 0.0000
Br ×24 at 0.7400 0.5000 0.0000
Volume 293.2 Å³ per formula unit, formation energy -1.066 eV/atom
Same arrangement of atoms: Rb2LiHoCl6, K2AgGaCl6, Ba2YWO6, Sr2MgReO6

VRu2Al
Space group Fm-3m (No. 225), 16 atoms in the conventional cell
Cell: a = 5.959 Å
Al ×4 at 0.0000 0.0000 0.0000
V ×4 at 0.0000 0.5000 0.0000
Ru ×8 at 0.2500 0.7500 0.2500
Volume 52.9 Å³ per formula unit, formation energy -0.649 eV/atom
Same arrangement of atoms: LiPt2Zn, Hf2MnIr, LiAg2Zn, Sc2AgIn

LaAg2
Space group Imma (No. 74), 12 atoms in the conventional cell
Cell: a = 4.828 Å, b = 7.200 Å, c = 8.188 Å
La ×4 at 0.5000 0.7500 0.0341
Ag ×8 at 0.5000 0.5427 0.6659
Volume 71.2 Å³ per formula unit, formation energy -0.254 eV/atom

PrOs2Al10
Space group Cmcm (No. 63), 52 atoms in the conventional cell
Cell: a = 9.089 Å, b = 10.237 Å, c = 9.149 Å
Pr ×4 at 0.5000 0.6260 0.7500
Al ×8 at 0.5000 0.8771 0.5479
Al ×8 at 0.2244 0.0000 0.5000
Al ×8 at 0.5000 0.6597 0.1018
Al ×8 at 0.7220 0.8653 0.7500
Al ×8 at 0.3498 0.1314 0.7500
Os ×8 at 0.2500 0.2500 0.5000
Volume 212.8 Å³ per formula unit, formation energy -0.474 eV/atom

Pr3Eu
Space group I4/mmm (No. 139), 8 atoms in the conventional cell
Cell: a = 5.197 Å, c = 10.452 Å
Pr ×4 at 0.0000 0.5000 0.2500
Pr ×2 at 0.0000 0.0000 0.5000
Eu ×2 at 0.0000 0.0000 0.0000
Volume 141.1 Å³ per formula unit, formation energy 0.099 eV/atom
Same arrangement of atoms: YbHo3, MoRe3, Rb3Lu, YbDy3

Cs2AgF6
Space group I4/mmm (No. 139), 18 atoms in the conventional cell
Cell: a = 6.166 Å, c = 9.388 Å
Cs ×4 at 0.0000 0.5000 0.2500
Ag ×2 at 0.0000 0.0000 0.0000
F ×4 at 0.5000 0.5000 0.2797
F ×8 at 0.7188 0.7188 0.5000
Volume 178.5 Å³ per formula unit, formation energy -1.842 eV/atom
Same arrangement of atoms: Rb2CrF6, Rb2CuF6, Rb2CoF6, Cs2VCl6

K2Cd3SnAs4
Space group Cm (No. 8), 20 atoms in the conventional cell
Cell: a = 17.891 Å, b = 4.397 Å, c = 7.636 Å, β = 115.14 °
K ×2 at 0.9914 0.5000 0.4984
K ×2 at 0.9966 0.0000 0.9896
Cd ×2 at 0.6979 0.5000 0.8765
Cd ×2 at 0.8213 0.5000 0.6698
Cd ×2 at 0.8203 0.0000 0.1371
Sn ×2 at 0.6845 0.0000 0.3386
As ×2 at 0.8711 0.5000 0.0403
As ×2 at 0.8469 0.0000 0.5099
As ×2 at 0.6314 0.0000 0.9603
As ×2 at 0.6326 0.5000 0.4676
Volume 271.9 Å³ per formula unit, formation energy -0.380 eV/atom